## Crystal structures (computed, machine-learned potential, ±0.05 eV/atom)

### Tl8Os8O27
Space group P-4m2 (No. 115), 43 atoms in the conventional cell
Cell: a = 7.232 Å, c = 10.253 Å
Tl ×4 at 0.7493 0.0000 0.6261; neighbours 8 O at 2.17–2.54 Å
Tl ×4 at 0.5000 0.2610 0.8798; neighbours 7 O at 2.35–2.73 Å
Os ×4 at 0.7511 0.5000 0.6234; neighbours 6 O at 1.89–1.98 Å
Os ×4 at 0.0000 0.2497 0.8735; neighbours 6 O at 1.91–1.98 Å
O ×2 at 0.5000 0.5000 0.6735; neighbours 2 Os at 1.89 Å, 2 Tl at 2.73 Å
O ×2 at 0.5000 0.0000 0.7435; neighbours 4 Tl at 2.17–2.35 Å
O ×8 at 0.1927 0.6997 0.7458; neighbours 2 Os at 1.95 Å, 2 Tl at 2.53–2.63 Å
O ×2 at 0.0000 0.0000 0.7940; neighbours 2 Os at 1.98 Å, 2 Tl at 2.50 Å
O ×2 at 0.0000 0.5000 0.9334; neighbours 2 Os at 1.91 Å, 2 Tl at 2.69 Å
O ×4 at 0.1871 0.8129 0.0000; neighbours 2 Os at 1.93 Å, 2 Tl at 2.63 Å
O ×2 at 0.5000 0.0000 0.4514; neighbours 2 Os at 1.96 Å, 2 Tl at 2.54 Å
O ×1 at 0.0000 0.0000 0.5000; neighbours 4 Tl at 2.23 Å
O ×4 at 0.7065 0.7065 0.5000; neighbours 2 Os at 1.98 Å, 2 Tl at 2.50 Å
Volume 536.3 Å³ per formula unit, formation energy -0.983 eV/atom

### Tb5Au2Sb
Space group I4/mcm (No. 140), 32 atoms in the conventional cell
Cell: a = 7.913 Å, c = 13.214 Å
Tb ×4 at 0.5000 0.5000 0.0000; neighbours 4 Au at 3.08 Å, 2 Sb at 3.30 Å, 8 Tb at 3.54 Å
Tb ×16 at 0.6579 0.1579 0.3553; neighbours 3 Au at 3.00 Å, 2 Sb at 3.29 Å, 11 Tb at 3.46–4.22 Å
Sb ×4 at 0.0000 0.0000 0.2500; neighbours 10 Tb at 3.29 Å
Au ×8 at 0.6351 0.1351 0.0000; neighbours 8 Tb at 3.00–3.08 Å, 1 Au at 3.02 Å
Volume 206.8 Å³ per formula unit, formation energy -0.815 eV/atom

### CdAl2S4
Space group I-4 (No. 82), 14 atoms in the conventional cell
Cell: a = 5.529 Å, c = 10.084 Å
Al ×2 at 0.5000 0.0000 0.7500; neighbours 4 S at 2.25 Å
Al ×2 at 0.0000 0.0000 0.5000; neighbours 4 S at 2.25 Å
Cd ×2 at 0.0000 0.0000 0.0000; neighbours 4 S at 2.52 Å
S ×8 at 0.2753 0.7330 0.8644; neighbours 2 Al at 2.25 Å, 1 Cd at 2.52 Å
Volume 154.1 Å³ per formula unit, formation energy -1.205 eV/atom

### KTm2F7
Space group C2/m (No. 12), 80 atoms in the conventional cell
Cell: a = 14.153 Å, b = 7.917 Å, c = 11.813 Å, β = 125.28 °
K ×4 at 0.7374 0.5000 0.9795; neighbours 10 F at 2.63–2.88 Å
K ×4 at 0.2336 0.5000 0.6528; neighbours 14 F at 2.62–3.36 Å
Tm ×4 at 0.5000 0.7407 0.0000; neighbours 8 F at 2.18–2.39 Å
Tm ×4 at 0.2594 0.0000 0.6786; neighbours 8 F at 2.18–2.35 Å
Tm ×8 at 0.4981 0.7631 0.3184; neighbours 8 F at 2.17–2.38 Å
F ×8 at 0.3823 0.7639 0.7625; neighbours 3 Tm at 2.30–2.38 Å, 1 K at 2.71 Å
F ×8 at 0.3985 0.7651 0.0843; neighbours 2 Tm at 2.18–2.26 Å, 2 K at 2.63 Å
F ×4 at 0.5035 0.5000 0.7345; neighbours 2 Tm at 2.17 Å, 2 K at 2.88–3.36 Å
F ×4 at 0.3959 0.0000 0.2500; neighbours 2 Tm at 2.22 Å, 2 K at 2.64–2.67 Å
F ×4 at 0.6051 0.5000 0.0743; neighbours 2 Tm at 2.26 Å, 2 K at 2.67 Å
F ×8 at 0.1633 0.1678 0.5005; neighbours 2 Tm at 2.18–2.20 Å, 2 K at 3.01–3.20 Å
F ×4 at 0.0000 0.3233 0.5000; neighbours 2 Tm at 2.18 Å, 2 K at 3.04 Å
F ×4 at 0.3947 0.0000 0.9126; neighbours 3 Tm at 2.28–2.39 Å, 1 K at 2.76 Å
F ×8 at 0.1732 0.1706 0.7396; neighbours 2 Tm at 2.20–2.23 Å, 2 K at 2.78–3.10 Å
F ×4 at 0.6133 0.0000 0.3819; neighbours 3 Tm at 2.29–2.31 Å, 1 K at 2.62 Å
Volume 135.1 Å³ per formula unit, formation energy -4.173 eV/atom

### V3NO8
Space group P2_1/m (No. 11), 24 atoms in the conventional cell
Cell: a = 5.163 Å, b = 8.572 Å, c = 7.527 Å, β = 109.56 °
V ×4 at 0.6995 0.4611 0.6898; neighbours 5 O at 1.57–2.11 Å
V ×2 at 0.1142 0.2500 0.5751; neighbours 6 O at 1.58–2.62 Å
N ×2 at 0.7259 0.2500 0.9907; neighbours 1 O at 1.31 Å
O ×4 at 0.3415 0.4035 0.5174; neighbours 3 V at 1.90–1.93 Å
O ×4 at 0.3044 0.4289 0.1438; neighbours 1 V at 1.57 Å
O ×4 at 0.0353 0.3991 0.7300; neighbours 2 V at 1.74–1.86 Å
O ×2 at 0.8435 0.2500 0.3979; neighbours 1 V at 1.58 Å
O ×2 at 0.6229 0.2500 0.8066; neighbours 1 N at 1.31 Å, 3 V at 2.11–2.62 Å
Volume 156.9 Å³ per formula unit, formation energy -1.716 eV/atom

### Ni12Ga3Sn
Space group P4/mmm (No. 123), 16 atoms in the conventional cell
Cell: a = 3.605 Å, c = 14.279 Å
Ga ×2 at 0.0000 0.0000 0.2558; neighbours 12 Ni at 2.51–2.55 Å
Ga ×1 at 0.0000 0.0000 0.5000; neighbours 12 Ni at 2.51–2.55 Å
Ni ×1 at 0.5000 0.5000 0.0000; neighbours 4 Sn at 2.55 Å, 8 Ni at 2.62 Å
Ni ×2 at 0.5000 0.5000 0.2553; neighbours 8 Ni at 2.50 Å, 4 Ga at 2.55 Å
Ni ×1 at 0.5000 0.5000 0.5000; neighbours 8 Ni at 2.51 Å, 4 Ga at 2.55 Å
Ni ×4 at 0.5000 0.0000 0.1335; neighbours 8 Ni at 2.50–2.62 Å, 2 Ga at 2.51 Å, 2 Sn at 2.62 Å
Ni ×4 at 0.5000 0.0000 0.3778; neighbours 4 Ga at 2.51 Å, 8 Ni at 2.51–2.55 Å
Sn ×1 at 0.0000 0.0000 0.0000; neighbours 12 Ni at 2.55–2.62 Å
Volume 185.5 Å³ per formula unit, formation energy -0.306 eV/atom

* * *

## Crystal structures (±5 kJ/mol per atom)

SrCuN
Space group Pnma (No. 62), 36 atoms in the conventional cell
Cell: a = 8.995 Å, b = 13.175 Å, c = 5.369 Å
Sr ×4 at 0.0233 0.2500 0.5006; neighbours 4 N at 2.62–2.65 Å
Sr ×8 at 0.3405 0.0865 0.5143; neighbours 4 N at 2.64–2.68 Å
Cu ×8 at 0.1803 0.1565 0.0108; neighbours 2 N at 1.86–1.90 Å, 1 Cu at 2.46 Å
Cu ×4 at 0.0000 0.5000 0.5000; neighbours 2 N at 1.86 Å
N ×8 at 0.5886 0.4192 0.2410; neighbours 2 Cu at 1.86 Å, 4 Sr at 2.64–2.67 Å
N ×4 at 0.7377 0.7500 0.2205; neighbours 2 Cu at 1.90 Å, 4 Sr at 2.62–2.68 Å
Volume 53.0 Å³ per formula unit, formation energy -142 kJ/mol

CeAuPb
Space group P6_3mc (No. 186), 6 atoms in the conventional cell
Cell: a = 4.785 Å, c = 7.663 Å
Ce ×2 at 0.0000 0.0000 0.9886; neighbours 6 Au at 3.11–3.66 Å, 6 Pb at 3.24–3.49 Å, 8 Ce at 3.83–4.78 Å
Pb ×2 at 0.6667 0.3333 0.2103; neighbours 4 Au at 2.85–3.14 Å, 6 Ce at 3.24–3.49 Å
Au ×2 at 0.6667 0.3333 0.8011; neighbours 4 Pb at 2.85–3.14 Å, 6 Ce at 3.11–3.66 Å
Volume 76.0 Å³ per formula unit, formation energy -230 kJ/mol
Same arrangement of atoms: TmAgSn, SmAuSn, LaAgPb, TmCuPb

KAuBr4O2
Space group P1 (No. 1), 16 atoms in the conventional cell
Cell: a = 3.932 Å, b = 8.191 Å, c = 13.653 Å, α = 89.80 °, β = 89.29 °, γ = 78.49 °
K ×1 at 0.4948 0.9960 0.4999; neighbours 4 O at 2.68–2.72 Å, 4 Br at 3.42–3.49 Å
K ×1 at 0.5047 0.5042 0.9997; neighbours 4 O at 2.69–2.72 Å, 4 Br at 3.41–3.49 Å
Au ×1 at 0.9947 0.4961 0.5003; neighbours 2 Br at 2.41 Å
Au ×1 at 0.0057 0.0038 0.0002; neighbours 2 Br at 2.41 Å
Br ×1 at 0.1395 0.6987 0.3869; neighbours 1 Au at 2.41 Å, 2 K at 3.42–3.49 Å
Br ×1 at 0.8715 0.8009 0.8872; neighbours 1 Au at 2.41 Å, 2 K at 3.42–3.48 Å
Br ×1 at 0.8498 0.2931 0.6133; neighbours 1 Au at 2.41 Å, 2 K at 3.42–3.49 Å
Br ×1 at 0.1405 0.2072 0.1128; neighbours 1 Au at 2.41 Å, 2 K at 3.41–3.49 Å
Br ×1 at 0.0089 0.6718 0.6481; neighbours 1 O at 1.72 Å
Br ×1 at 0.9801 0.8280 0.1483; neighbours 1 O at 1.72 Å
Br ×1 at 0.9809 0.3209 0.3523; neighbours 1 O at 1.72 Å
Br ×1 at 0.0303 0.1793 0.8520; neighbours 1 O at 1.72 Å
O ×1 at 0.0667 0.3777 0.8857; neighbours 1 Br at 1.72 Å, 2 K at 2.69–2.72 Å
O ×1 at 0.9417 0.1225 0.3862; neighbours 1 Br at 1.72 Å, 2 K at 2.69–2.72 Å
O ×1 at 0.9426 0.6300 0.1139; neighbours 1 Br at 1.72 Å, 2 K at 2.69–2.72 Å
O ×1 at 0.0476 0.8699 0.6133; neighbours 1 Br at 1.72 Å, 2 K at 2.68–2.71 Å
Volume 215.4 Å³ per formula unit, formation energy -255 kJ/mol